Crystal structures (computed, ±3 kJ/mol per atom)

LiMnF5
Space group P2_1/c (No. 14), 28 atoms in the conventional cell
Cell: a = 4.963 Å, b = 8.484 Å, c = 9.823 Å, β = 109.07 °
Li ×4 at 0.6217 0.7322 0.3035; neighbours 4 F at 1.85–1.88 Å
Mn ×4 at 0.9912 0.3995 0.3757; neighbours 6 F at 1.75–1.91 Å
F ×4 at 0.7704 0.2421 0.2924; neighbours 1 Mn at 1.75 Å, 1 Li at 1.87 Å
F ×4 at 0.8051 0.8958 0.2398; neighbours 1 Mn at 1.75 Å, 1 Li at 1.88 Å
F ×4 at 0.7649 0.7301 0.5027; neighbours 1 Mn at 1.78 Å, 1 Li at 1.85 Å
F ×4 at 0.2533 0.0366 0.2366; neighbours 1 Mn at 1.78 Å, 1 Li at 1.86 Å
F ×4 at 0.1954 0.5724 0.4844; neighbours 2 Mn at 1.90 Å
Volume 97.7 Å³ per formula unit, formation energy -1761 kJ/mol

---

Li2Mn3F8
Space group P2_1/c (No. 14), 26 atoms in the conventional cell
Cell: a = 5.897 Å, b = 12.062 Å, c = 5.124 Å, β = 114.98 °
Li ×4 at 0.2129 0.8803 0.1524; neighbours 4 F at 1.85–1.93 Å
Mn ×2 at 0.0000 0.5000 0.0000; neighbours 6 F at 2.06–2.20 Å
Mn ×4 at 0.3971 0.1475 0.1643; neighbours 5 F at 2.05–2.07 Å
F ×4 at 0.5226 0.2991 0.0870; neighbours 1 Li at 1.85 Å, 2 Mn at 2.07 Å
F ×4 at 0.9192 0.8533 0.2198; neighbours 1 Li at 1.93 Å, 2 Mn at 2.06–2.20 Å
F ×4 at 0.2328 0.0236 0.2980; neighbours 1 Li at 1.87 Å, 2 Mn at 2.05 Å
F ×4 at 0.2849 0.5814 0.3420; neighbours 1 Li at 1.87 Å, 2 Mn at 2.05–2.09 Å
Volume 165.2 Å³ per formula unit, formation energy -3746 kJ/mol